Relaxed crystal structures (computed, machine-learned potential, ±0.03 eV/atom)

LaY3Ti4O14
Space group R-3m (No. 166), 66 atoms in the conventional cell
Cell: a = 7.172 Å, c = 17.547 Å
La ×3 at 0.6667 0.3333 0.8333
Y ×9 at 0.5000 0.5000 0.0000
Ti ×3 at 0.3333 0.6667 0.6667
Ti ×9 at 0.1667 0.8333 0.8333
O ×18 at 0.8665 0.1335 0.8060
O ×18 at 0.4685 0.5315 0.6093
O ×6 at 0.6667 0.3333 0.9647
Volume 260.5 Å³ per formula unit, formation energy -3.653 eV/atom

ZnLa2Ti3O10
Space group I-4m2 (No. 119), 32 atoms in the conventional cell
Cell: a = 3.816 Å, c = 26.716 Å
La ×4 at 0.5000 0.0000 0.3301
Ti ×4 at 0.5000 0.0000 0.5932
Ti ×2 at 0.5000 0.0000 0.7500
Zn ×2 at 0.5000 0.5000 0.5000
O ×4 at 0.5000 0.5000 0.7492
O ×4 at 0.5000 0.5000 0.6068
O ×4 at 0.0000 0.0000 0.6105
O ×4 at 0.5000 0.0000 0.5268
O ×4 at 0.5000 0.0000 0.6782
Volume 194.5 Å³ per formula unit, formation energy -3.311 eV/atom

* * *

Relaxed crystal structures (±0.04 eV per atom)

LaU2O6
Space group Immm (No. 71), 18 atoms in the conventional cell
Cell: a = 3.883 Å, b = 5.487 Å, c = 11.425 Å
La ×2 at 0.0000 0.5000 0.5000; neighbours 8 O at 2.44–2.46 Å
U ×4 at 0.5000 0.0000 0.6666; neighbours 8 O at 2.28–2.35 Å
O ×4 at 0.5000 0.2296 0.5000; neighbours 2 U at 2.28 Å, 2 La at 2.44 Å
O ×8 at 0.0000 0.7604 0.6752; neighbours 3 U at 2.30–2.35 Å, 1 La at 2.46 Å
Volume 121.7 Å³ per formula unit, formation energy -33.95 eV per formula unit

La3U2O10
Space group Cm (No. 8), 30 atoms in the conventional cell
Cell: a = 12.078 Å, b = 5.507 Å, c = 8.535 Å, β = 132.76 °
La ×2 at 0.1000 0.5000 0.9014; neighbours 8 O at 2.42–2.50 Å
La ×2 at 0.0006 0.0000 0.5015; neighbours 8 O at 2.46–2.48 Å
La ×2 at 0.8998 0.5000 0.0960; neighbours 8 O at 2.43–2.50 Å
U ×2 at 0.3070 0.5000 0.7067; neighbours 8 O at 2.15–2.50 Å
U ×2 at 0.6929 0.5000 0.2925; neighbours 8 O at 2.13–2.48 Å
O ×4 at 0.5026 0.7208 0.0026; neighbours 2 U at 2.27–2.31 Å, 2 La at 2.42 Å
O ×4 at 0.8899 0.7531 0.6072; neighbours 2 U at 2.17–2.48 Å, 2 La at 2.46 Å
O ×4 at 0.7905 0.2669 0.2156; neighbours 1 U at 2.13 Å, 3 La at 2.48–2.50 Å
O ×4 at 0.2093 0.2636 0.7858; neighbours 1 U at 2.15 Å, 3 La at 2.46–2.49 Å
O ×4 at 0.1098 0.7570 0.3896; neighbours 2 U at 2.15–2.50 Å, 2 La at 2.47 Å
Volume 208.4 Å³ per formula unit, formation energy -55.83 eV per formula unit

La6UO12
Space group R-3 (No. 148), 57 atoms in the conventional cell
Cell: a = 10.432 Å, c = 9.946 Å
La ×18 at 0.5870 0.8763 0.0203; neighbours 7 O at 2.35–2.77 Å
U ×3 at 0.3333 0.6667 0.6667; neighbours 6 O at 2.09 Å
O ×18 at 0.5588 0.8566 0.2640; neighbours 4 La at 2.35–2.44 Å
O ×18 at 0.9586 0.8102 0.1068; neighbours 1 U at 2.09 Å, 3 La at 2.54–2.77 Å
Volume 312.5 Å³ per formula unit, formation energy -71.50 eV per formula unit
Same arrangement of atoms: Lu6UO12, Gd6WO12, Y6UO12, Tl6TeO12

La2UO6
Space group C2/m (No. 12), 18 atoms in the conventional cell
Cell: a = 6.799 Å, b = 11.419 Å, c = 3.951 Å, β = 125.26 °
La ×4 at 0.5000 0.8355 0.0000; neighbours 8 O at 2.44–2.49 Å
U ×2 at 0.0000 0.0000 0.0000; neighbours 8 O at 2.14–2.34 Å
O ×8 at 0.2328 0.8504 0.2346; neighbours 1 U at 2.14 Å, 3 La at 2.48 Å
O ×4 at 0.2203 0.0000 0.7234; neighbours 2 U at 2.31–2.34 Å, 2 La at 2.44 Å
Volume 125.2 Å³ per formula unit, formation energy -33.28 eV per formula unit

LaUO4
Space group R-3m (No. 166), 18 atoms in the conventional cell
Cell: a = 3.912 Å, c = 18.674 Å
La ×3 at 0.0000 0.0000 0.0000; neighbours 8 O at 2.46–2.52 Å
U ×3 at 0.6667 0.3333 0.8333; neighbours 8 O at 2.13–2.34 Å
O ×6 at 0.6667 0.3333 0.7192; neighbours 1 U at 2.13 Å, 3 La at 2.46 Å
O ×6 at 0.0000 0.0000 0.8651; neighbours 3 U at 2.34 Å, 1 La at 2.52 Å
Volume 82.5 Å³ per formula unit, formation energy -22.76 eV per formula unit
Same arrangement of atoms: CeSnO4, TaVH4, BaSrI4, CeUO4

La11V4O26
Space group P1 (No. 1), 41 atoms in the conventional cell
Cell: a = 7.051 Å, b = 10.183 Å, c = 10.224 Å, α = 77.67 °, β = 71.45 °, γ = 69.80 °
La ×1 at 0.1728 0.6377 0.6565; neighbours 7 O at 2.33–2.76 Å
La ×1 at 0.2761 0.9880 0.4071; neighbours 8 O at 2.30–3.14 Å
La ×1 at 0.8216 0.3646 0.3411; neighbours 7 O at 2.35–2.79 Å
La ×1 at 0.7137 0.0183 0.5965; neighbours 8 O at 2.29–3.25 Å
La ×1 at 0.1242 0.9697 0.8072; neighbours 7 O at 2.32–2.71 Å
La ×1 at 0.8732 0.0319 0.1937; neighbours 7 O at 2.33–2.70 Å
La ×1 at 0.0248 0.3303 0.9525; neighbours 7 O at 2.34–2.66 Å
La ×1 at 0.9861 0.6688 0.0452; neighbours 7 O at 2.35–2.68 Å
La ×1 at 0.5873 0.6576 0.8501; neighbours 8 O at 2.39–3.17 Å
La ×1 at 0.4090 0.3513 0.1669; neighbours 8 O at 2.37–2.84 Å
La ×1 at 0.4878 0.9881 0.0167; neighbours 7 O at 2.41–2.76 Å
V ×1 at 0.6042 0.3154 0.8055; neighbours 4 O at 1.68–1.73 Å
V ×1 at 0.3994 0.6817 0.2011; neighbours 4 O at 1.73–1.83 Å
V ×1 at 0.7203 0.7274 0.4569; neighbours 4 O at 1.69–1.74 Å
V ×1 at 0.2737 0.2729 0.5445; neighbours 4 O at 1.68–1.74 Å
O ×1 at 0.8636 0.6310 0.3233; neighbours 1 V at 1.69 Å, 2 La at 2.68–2.79 Å
O ×1 at 0.1372 0.3717 0.6763; neighbours 1 V at 1.68 Å, 2 La at 2.66–2.76 Å
O ×1 at 0.4085 0.2556 0.9258; neighbours 1 V at 1.72 Å, 3 La at 2.48–2.84 Å
O ×1 at 0.6103 0.7296 0.0640; neighbours 1 V at 1.82 Å, 3 La at 2.46–2.52 Å
O ×1 at 0.3320 0.6054 0.0815; neighbours 1 V at 1.83 Å, 3 La at 2.43–2.56 Å
O ×1 at 0.6813 0.3895 0.9088; neighbours 1 V at 1.72 Å, 3 La at 2.45–2.77 Å
O ×1 at 0.1686 0.3148 0.4043; neighbours 1 V at 1.73 Å, 3 La at 2.52–3.14 Å
O ×1 at 0.8193 0.6808 0.5997; neighbours 1 V at 1.72 Å, 3 La at 2.57–3.25 Å
O ×1 at 0.2424 0.8599 0.2372; neighbours 1 V at 1.81 Å, 3 La at 2.49–2.76 Å
O ×1 at 0.7903 0.1679 0.7357; neighbours 1 V at 1.73 Å, 2 La at 2.57–2.71 Å
O ×1 at 0.5277 0.2702 0.4968; neighbours 1 V at 1.69 Å, 2 La at 2.52–2.60 Å
O ×1 at 0.4666 0.7293 0.4960; neighbours 1 V at 1.70 Å, 2 La at 2.52–2.62 Å
O ×1 at 0.7672 0.2778 0.1653; neighbours 4 La at 2.33–2.44 Å
O ×1 at 0.2386 0.7250 0.8280; neighbours 4 La at 2.32–2.46 Å
O ×1 at 0.5156 0.4507 0.6916; neighbours 1 V at 1.68 Å, 2 La at 2.58–3.17 Å
O ×1 at 0.1337 0.0818 0.9898; neighbours 4 La at 2.36–2.43 Å
O ×1 at 0.8587 0.9208 0.0094; neighbours 4 La at 2.40–2.44 Å
O ×1 at 0.3044 0.0939 0.5968; neighbours 1 V at 1.74 Å, 3 La at 2.46–2.72 Å
O ×1 at 0.6952 0.9062 0.4086; neighbours 1 V at 1.74 Å, 3 La at 2.49–2.78 Å
O ×1 at 0.0455 0.8921 0.6154; neighbours 4 La at 2.29–2.54 Å
O ×1 at 0.4665 0.5299 0.3126; neighbours 1 V at 1.73 Å, 2 La at 2.56–2.78 Å
O ×1 at 0.0635 0.4186 0.1322; neighbours 4 La at 2.34–2.44 Å
O ×1 at 0.9480 0.5776 0.8657; neighbours 4 La at 2.33–2.43 Å
O ×1 at 0.5136 0.9079 0.8032; neighbours 4 La at 2.39–2.58 Å
O ×1 at 0.4838 0.0977 0.2044; neighbours 4 La at 2.41–2.56 Å
O ×1 at 0.9438 0.1106 0.3860; neighbours 4 La at 2.30–2.52 Å
Volume 648.7 Å³ per formula unit, formation energy -140.59 eV per formula unit

LaV2O2
Space group P1 (No. 1), 20 atoms in the conventional cell
Cell: a = 7.291 Å, b = 7.450 Å, c = 7.858 Å, α = 87.77 °, β = 62.63 °, γ = 63.64 °
La ×1 at 0.2772 0.7617 0.1016; neighbours 6 O at 2.42–2.50 Å
La ×1 at 0.6999 0.9176 0.1037; neighbours 6 O at 2.36–2.60 Å
La ×1 at 0.2127 0.9266 0.6336; neighbours 6 O at 2.40–2.63 Å
La ×1 at 0.8796 0.3300 0.1470; neighbours 3 O at 2.33–2.44 Å
V ×1 at 0.8582 0.6879 0.5062; neighbours 2 O at 1.89 Å, 3 V at 2.41–2.65 Å
V ×1 at 0.2668 0.4461 0.4848; neighbours 1 O at 1.91 Å, 5 V at 2.28–2.64 Å
V ×1 at 0.6121 0.1327 0.4964; neighbours 2 O at 1.91–2.07 Å, 4 V at 2.50–2.63 Å
V ×1 at 0.4615 0.1389 0.8560; neighbours 2 O at 1.85–1.96 Å, 3 V at 2.38–2.66 Å
V ×1 at 0.7215 0.3160 0.6619; neighbours 1 O at 1.95 Å, 5 V at 2.37–2.66 Å
V ×1 at 0.2865 0.4611 0.7759; neighbours 1 O at 1.85 Å, 4 V at 2.37–2.63 Å
V ×1 at 0.8827 0.4863 0.7494; neighbours 1 O at 1.92 Å, 4 V at 2.37–2.66 Å
V ×1 at 0.1229 0.2855 0.3792; neighbours 1 O at 1.86 Å, 4 V at 2.28–2.66 Å
O ×1 at 0.6133 0.8598 0.4552; neighbours 2 V at 1.89–2.07 Å, 2 La at 2.40–2.60 Å
O ×1 at 0.1242 0.7187 0.4488; neighbours 2 V at 1.90 Å, 2 La at 2.50–2.62 Å
O ×1 at 0.8727 0.0304 0.2358; neighbours 1 V at 1.91 Å, 3 La at 2.33–2.42 Å
O ×1 at 0.2544 0.0367 0.9170; neighbours 1 V at 1.85 Å, 3 La at 2.44–2.59 Å
O ×1 at 0.7504 0.1186 0.8303; neighbours 2 V at 1.95 Å, 2 La at 2.55–2.63 Å
O ×1 at 0.1180 0.7346 0.8959; neighbours 1 V at 1.85 Å, 3 La at 2.39–2.47 Å
O ×1 at 0.6924 0.6087 0.0245; neighbours 1 V at 1.92 Å, 3 La at 2.37–2.48 Å
O ×1 at 0.2929 0.0022 0.2968; neighbours 1 V at 1.86 Å, 3 La at 2.40–2.53 Å
Volume 83.1 Å³ per formula unit, formation energy -8.92 eV per formula unit

La11V12O36
Space group P1 (No. 1), 59 atoms in the conventional cell
Cell: a = 7.812 Å, b = 9.510 Å, c = 10.970 Å, α = 106.84 °, β = 90.35 °, γ = 114.09 °
La ×1 at 0.9369 0.8417 0.5910; neighbours 12 O at 2.41–3.24 Å
La ×1 at 0.5941 0.1705 0.9249; neighbours 12 O at 2.44–3.15 Å
La ×1 at 0.7378 0.5011 0.7518; neighbours 12 O at 2.40–3.19 Å
La ×1 at 0.0948 0.1707 0.9285; neighbours 12 O at 2.42–3.24 Å
La ×1 at 0.7693 0.5161 0.2569; neighbours 12 O at 2.42–3.19 Å
La ×1 at 0.4304 0.8435 0.5948; neighbours 12 O at 2.40–3.21 Å
La ×1 at 0.5740 0.1601 0.4070; neighbours 12 O at 2.40–3.20 Å
La ×1 at 0.2343 0.4888 0.7406; neighbours 12 O at 2.40–3.14 Å
La ×1 at 0.2639 0.5089 0.2552; neighbours 12 O at 2.40–3.17 Å
La ×1 at 0.0697 0.1560 0.4060; neighbours 12 O at 2.39–3.23 Å
La ×1 at 0.3839 0.8265 0.0759; neighbours 12 O at 2.46–3.28 Å
V ×1 at 0.6703 0.8333 0.8380; neighbours 6 O at 1.92–2.05 Å
V ×1 at 0.8334 0.1669 0.6670; neighbours 6 O at 1.96–2.03 Å
V ×1 at 0.8307 0.1548 0.1665; neighbours 6 O at 1.76–2.00 Å
V ×1 at 0.3360 0.1680 0.6666; neighbours 6 O at 1.95–2.02 Å
V ×1 at 0.1620 0.8329 0.8368; neighbours 6 O at 1.92–2.04 Å
V ×1 at 0.5019 0.5011 0.4996; neighbours 6 O at 1.95–2.03 Å
V ×1 at 0.6691 0.8336 0.3287; neighbours 6 O at 1.95–2.04 Å
V ×1 at 0.5057 0.5087 0.0005; neighbours 6 O at 1.80–2.00 Å
V ×1 at 0.3308 0.1657 0.1647; neighbours 6 O at 1.92–2.03 Å
V ×1 at 0.0010 0.5009 0.5008; neighbours 6 O at 1.95–2.02 Å
V ×1 at 0.1676 0.8343 0.3299; neighbours 6 O at 1.92–2.03 Å
V ×1 at 0.9945 0.4998 0.0025; neighbours 6 O at 1.91–2.05 Å
O ×1 at 0.9303 0.3071 0.8465; neighbours 2 V at 1.97–1.99 Å, 4 La at 2.48–3.18 Å
O ×1 at 0.7825 0.0322 0.9845; neighbours 2 V at 1.94 Å, 3 La at 2.44–3.28 Å
O ×1 at 0.8913 0.7923 0.8127; neighbours 2 V at 1.92–1.99 Å, 3 La at 2.40–3.12 Å
O ×1 at 0.7399 0.4845 0.9712; neighbours 2 V at 1.95 Å, 3 La at 2.46–3.06 Å
O ×1 at 0.8948 0.3592 0.6135; neighbours 2 V at 1.96–2.02 Å, 4 La at 2.41–3.23 Å
O ×1 at 0.5533 0.6758 0.9398; neighbours 2 V at 1.80–2.05 Å, 3 La at 2.52–3.02 Å
O ×1 at 0.7654 0.9746 0.7215; neighbours 2 V at 1.96–2.04 Å, 4 La at 2.41–3.15 Å
O ×1 at 0.4376 0.8685 0.8390; neighbours 2 V at 1.98–2.04 Å, 4 La at 2.49–3.12 Å
O ×1 at 0.5749 0.1557 0.6971; neighbours 2 V at 1.95–2.01 Å, 4 La at 2.46–3.20 Å
O ×1 at 0.9097 0.8266 0.3633; neighbours 2 V at 1.95–2.03 Å, 3 La at 2.46–2.75 Å
O ×1 at 0.7779 0.5455 0.5024; neighbours 2 V at 1.95–2.02 Å, 4 La at 2.44–3.17 Å
O ×1 at 0.4042 0.3567 0.8216; neighbours 2 V at 1.96–1.99 Å, 4 La at 2.47–3.15 Å
O ×1 at 0.5400 0.6415 0.6794; neighbours 2 V at 1.98–2.00 Å, 4 La at 2.45–3.24 Å
O ×1 at 0.7413 0.0260 0.4859; neighbours 2 V at 1.98 Å, 4 La at 2.46–3.17 Å
O ×1 at 0.8797 0.3104 0.3448; neighbours 2 V at 1.97–2.00 Å, 4 La at 2.45–3.17 Å
O ×1 at 0.1067 0.6440 0.8935; neighbours 2 V at 1.95–2.02 Å, 3 La at 2.40–2.84 Å
O ×1 at 0.7737 0.9938 0.2300; neighbours 2 V at 1.76–2.03 Å, 3 La at 2.60–3.01 Å
O ×1 at 0.4559 0.3193 0.5640; neighbours 2 V at 1.95–2.02 Å, 4 La at 2.40–3.14 Å
O ×1 at 0.5505 0.6866 0.4377; neighbours 2 V at 1.97–2.04 Å, 4 La at 2.40–3.15 Å
O ×1 at 0.2197 0.0167 0.7685; neighbours 2 V at 1.99–2.01 Å, 4 La at 2.42–3.08 Å
O ×1 at 0.8884 0.3458 0.1083; neighbours 2 V at 1.98–2.05 Å, 4 La at 2.42–3.10 Å
O ×1 at 0.5810 0.6352 0.1821; neighbours 2 V at 1.95 Å, 3 La at 2.45–3.25 Å
O ×1 at 0.4583 0.3587 0.3204; neighbours 2 V at 1.97–1.99 Å, 4 La at 2.51–3.18 Å
O ×1 at 0.2641 0.9776 0.5115; neighbours 2 V at 1.96–1.99 Å, 4 La at 2.48–3.12 Å
O ×1 at 0.1244 0.6901 0.6560; neighbours 2 V at 1.96–1.99 Å, 4 La at 2.46–3.19 Å
O ×1 at 0.5655 0.1284 0.1593; neighbours 2 V at 1.98–2.00 Å, 4 La at 2.50–3.19 Å
O ×1 at 0.4288 0.8460 0.3030; neighbours 2 V at 1.95–2.03 Å, 4 La at 2.46–3.21 Å
O ×1 at 0.0926 0.1762 0.6345; neighbours 2 V at 1.97–2.03 Å, 4 La at 2.46–3.24 Å
O ×1 at 0.2233 0.4530 0.4952; neighbours 2 V at 1.96–2.03 Å, 4 La at 2.45–3.21 Å
O ×1 at 0.2499 0.0305 0.2816; neighbours 2 V at 1.94–2.00 Å, 3 La at 2.39–3.02 Å
O ×1 at 0.4289 0.3154 0.0565; neighbours 2 V at 1.97–2.03 Å, 4 La at 2.44–3.07 Å
O ×1 at 0.1084 0.6492 0.3955; neighbours 2 V at 1.98–2.00 Å, 4 La at 2.40–3.08 Å
O ×1 at 0.1045 0.2111 0.1759; neighbours 2 V at 1.98 Å, 3 La at 2.45–2.72 Å
O ×1 at 0.2450 0.4893 0.0253; neighbours 2 V at 2.00–2.02 Å, 4 La at 2.47–3.12 Å
O ×1 at 0.2316 0.9879 0.0071; neighbours 2 V at 1.92 Å, 3 La at 2.55–2.96 Å
O ×1 at 0.0810 0.6777 0.1600; neighbours 2 V at 1.91 Å, 3 La at 2.55–2.92 Å
Volume 704.9 Å³ per formula unit, formation energy -189.97 eV per formula unit